BaYBr5 polymorphs (computed, ±5 kJ/mol)

a) P-1, 237.1 Å³ per formula unit, energy above the lowest 25.6 kJ/mol; a = 8.936 Å, b = 10.023 Å, c = 11.044 Å, α = 84.2 °, β = 74.6 °, γ = 89.9 °
   Ba: 8 to 9 Br at 3.21–3.55 Å
   Y: 6 to 7 Br at 2.66–3.30 Å
   Br: 1 to 3 Y at 2.66–3.30 Å, 1 to 2 Ba at 3.21–3.55 Å
b) C2/c, 205.3 Å³ per formula unit, energy above the lowest 0.0 kJ/mol; a = 5.803 Å, b = 19.979 Å, c = 7.092 Å, β = 93.0 °
   Ba: 10 Br at 3.32–3.64 Å
   Y: 8 Br at 2.85–3.09 Å
   Br: 1 to 2 Y at 2.85–3.09 Å, 1 to 3 Ba at 3.32–3.64 Å
c) P2_1/c, 233.0 Å³ per formula unit, energy above the lowest 15.9 kJ/mol; a = 12.996 Å, b = 9.522 Å, c = 19.082 Å, β = 127.9 °
   Ba: 9 Br at 3.19–3.44 Å
   Y: 6 to 7 Br at 2.66–3.10 Å
   Br: 1 to 2 Y at 2.66–3.10 Å, 1 to 3 Ba at 3.19–3.44 Å
d) P2_1/c, 241.4 Å³ per formula unit, energy above the lowest 20.8 kJ/mol; a = 8.913 Å, b = 12.530 Å, c = 10.744 Å, β = 126.4 °
   Ba: 8 Br at 3.19–3.49 Å
   Y: 6 Br at 2.69–2.88 Å
   Br: 1 to 2 Y at 2.69–2.88 Å, 1 to 2 Ba at 3.19–3.49 Å


Relaxed crystal structures (±0.05 eV/atom)

YH18Br3O18
Space group P6_3mc (No. 186), 80 atoms in the conventional cell
Cell: a = 11.707 Å, c = 6.551 Å
Y ×2 at 0.6667 0.3333 0.7453; neighbours 9 O at 2.35–2.44 Å
H ×12 at 0.6315 0.1303 0.0665; neighbours 1 O at 0.97 Å
H ×12 at 0.3693 0.8721 0.9344; neighbours 1 O at 0.97 Å
H ×12 at 0.7459 0.6268 0.7610; neighbours 1 O at 0.97 Å
Br ×6 at 0.8697 0.7394 0.2567; neighbours 3 O at 1.63–1.67 Å
O ×12 at 0.9314 0.6382 0.2515; neighbours 1 Br at 1.67 Å
O ×6 at 0.5800 0.1599 0.9896; neighbours 2 H at 0.97 Å, 1 Y at 2.38 Å
O ×6 at 0.4207 0.8413 0.0085; neighbours 2 H at 0.97 Å, 1 Y at 2.35 Å
O ×6 at 0.7871 0.5742 0.7327; neighbours 2 H at 0.97 Å, 1 Y at 2.44 Å
O ×6 at 0.9048 0.8096 0.0332; neighbours 1 Br at 1.63 Å
Volume 388.8 Å³ per formula unit, formation energy -0.988 eV/atom

DyB2C
Space group P4_2/mbc (No. 135), 32 atoms in the conventional cell
Cell: a = 6.762 Å, c = 7.399 Å
Dy ×8 at 0.3095 0.8095 0.7500; neighbours 4 C at 2.58 Å, 10 B at 2.62–2.76 Å, 7 Dy at 3.48–3.70 Å
B ×8 at 0.1527 0.0346 0.0000; neighbours 2 C at 1.62 Å, 1 B at 1.74 Å, 4 Dy at 2.62 Å
B ×8 at 0.0971 0.5942 0.0000; neighbours 1 C at 1.59 Å, 2 B at 1.74–1.83 Å, 6 Dy at 2.74–2.76 Å
C ×8 at 0.1771 0.0408 0.5000; neighbours 3 B at 1.59–1.62 Å, 4 Dy at 2.58 Å
Volume 42.3 Å³ per formula unit, formation energy -0.619 eV/atom

CsLi2I3
Space group P-4m2 (No. 115), 6 atoms in the conventional cell
Cell: a = 4.513 Å, c = 10.674 Å
Cs ×1 at 0.0000 0.0000 0.0000; neighbours 8 I at 3.87 Å
Li ×2 at 0.0000 0.5000 0.6441; neighbours 4 I at 2.73–2.77 Å
I ×2 at 0.5000 0.5000 0.7952; neighbours 2 Li at 2.77 Å, 4 Cs at 3.87 Å
I ×1 at 0.0000 0.0000 0.5000; neighbours 4 Li at 2.73 Å
Volume 217.4 Å³ per formula unit, formation energy -1.536 eV/atom

MgNiFe4O8
Space group R3m (No. 160), 42 atoms in the conventional cell
Cell: a = 5.921 Å, c = 14.440 Å
Mg ×3 at 0.6667 0.3333 0.2102; neighbours 4 O at 1.95 Å
Fe ×9 at 0.5030 0.0060 0.9989; neighbours 6 O at 1.97–2.06 Å
Fe ×3 at 0.6667 0.3333 0.4563; neighbours 4 O at 1.90–1.92 Å
Ni ×3 at 0.6667 0.3333 0.8344; neighbours 6 O at 2.04–2.08 Å
O ×3 at 0.6667 0.3333 0.5890; neighbours 4 Fe at 1.92–2.06 Å
O ×9 at 0.5075 0.0150 0.7456; neighbours 3 Fe at 1.90–2.05 Å, 1 Ni at 2.08 Å
O ×3 at 0.6667 0.3333 0.0749; neighbours 1 Mg at 1.95 Å, 3 Fe at 2.01 Å
O ×9 at 0.8215 0.6429 0.9227; neighbours 1 Mg at 1.95 Å, 2 Fe at 1.97 Å, 1 Ni at 2.04 Å
Volume 146.1 Å³ per formula unit, formation energy -1.853 eV/atom

Eu2Pt2O7
Space group Fd-3m (No. 227), 88 atoms in the conventional cell, origin choice 2
Cell: a = 10.237 Å
Eu ×16 at 0.5000 0.7500 0.2500; neighbours 8 O at 2.22–2.46 Å
Pt ×16 at 0.0000 0.2500 0.7500; neighbours 6 O at 2.02 Å
O ×8 at 0.6250 0.6250 0.1250; neighbours 4 Eu at 2.22 Å
O ×48 at 0.8750 0.3750 0.0869; neighbours 2 Pt at 2.02 Å, 2 Eu at 2.46 Å
Volume 134.1 Å³ per formula unit, formation energy -2.033 eV/atom

H30P6N6TeO24
Space group R-3 (No. 148), 201 atoms in the conventional cell
Cell: a = 11.124 Å, c = 17.638 Å
Te ×3 at 0.3333 0.6667 0.6667; neighbours 6 O at 1.91 Å
P ×18 at 0.5030 0.2038 0.0011; neighbours 4 O at 1.48–1.61 Å
H ×18 at 0.9866 0.1979 0.9525; neighbours 1 O at 0.98 Å
H ×18 at 0.9936 0.3829 0.8712; neighbours 1 N at 1.03 Å
H ×18 at 0.0577 0.3440 0.7946; neighbours 1 N at 1.03 Å
H ×18 at 0.3127 0.1944 0.8767; neighbours 1 N at 1.02 Å
H ×18 at 0.1556 0.4914 0.8421; neighbours 1 N at 1.02 Å
N ×18 at 0.2765 0.2431 0.8421; neighbours 4 H at 1.02 Å
O ×18 at 0.1142 0.9600 0.9363; neighbours 1 H at 0.98 Å, 1 Te at 1.91 Å
O ×18 at 0.7255 0.6074 0.9454; neighbours 1 P at 1.49 Å
O ×18 at 0.8078 0.4449 0.9789; neighbours 2 P at 1.61 Å
O ×18 at 0.5141 0.3717 0.5833; neighbours 1 P at 1.48 Å
Volume 630.1 Å³ per formula unit, formation energy -1.309 eV/atom

LiCrPO4
Space group P6_3 (No. 173), 42 atoms in the conventional cell
Cell: a = 9.257 Å, c = 6.483 Å
Li ×2 at 0.6667 0.3333 0.7203; neighbours 3 O at 1.96 Å
Li ×2 at 0.6667 0.3333 0.2631; neighbours 3 O at 1.96 Å
Li ×2 at 0.0000 0.0000 0.5976; neighbours 3 O at 1.90 Å
Cr ×6 at 0.7152 0.6076 0.9915; neighbours 5 O at 1.98–2.38 Å
P ×6 at 0.6875 0.6398 0.4920; neighbours 4 O at 1.53 Å
O ×6 at 0.9599 0.7919 0.9926; neighbours 1 P at 1.54 Å, 1 Li at 1.90 Å, 1 Cr at 2.04 Å
O ×6 at 0.7256 0.5662 0.6818; neighbours 1 P at 1.53 Å, 1 Li at 1.96 Å, 1 Cr at 2.06 Å
O ×6 at 0.7254 0.5667 0.3015; neighbours 1 P at 1.53 Å, 1 Li at 1.96 Å, 1 Cr at 2.06 Å
O ×6 at 0.4954 0.4002 0.9918; neighbours 1 P at 1.54 Å, 2 Cr at 1.98–2.38 Å
Volume 80.2 Å³ per formula unit, formation energy -2.409 eV/atom

Na4La3TaP6O24
Space group P1 (No. 1), 114 atoms in the conventional cell
Cell: a = 8.950 Å, b = 8.979 Å, c = 22.558 Å, α = 89.67 °, β = 88.87 °, γ = 61.63 °
Na: neighbours 5 to 8 O at 2.18–3.01 Å
La: neighbours 7 to 8 O at 2.29–3.37 Å
Ta: neighbours 6 O at 1.88–2.12 Å
P: neighbours 4 O at 1.49–1.62 Å
O: neighbours 1 P at 1.49–1.62 Å, 0 to 3 Na at 2.18–3.01 Å, 0 to 2 La at 2.29–3.37 Å, 0 to 1 Ta at 1.88–2.12 Å
Volume 531.6 Å³ per formula unit, formation energy -2.942 eV/atom